## Relaxed crystal structures (computed, ±0.03 eV/atom)

MgO
Space group Ibam (No. 72), 48 atoms in the conventional cell
Cell: a = 6.069 Å, b = 21.314 Å, c = 4.151 Å
Mg ×8 at 0.3332 0.9524 0.0000
Mg ×8 at 0.3343 0.7906 0.0000
Mg ×8 at 0.1649 0.8718 0.5000
O ×8 at 0.1655 0.8717 0.0000
O ×8 at 0.3289 0.9524 0.5000
O ×8 at 0.3342 0.7906 0.5000
Volume 22.4 Å³ per formula unit, formation energy -3.031 eV/atom

MgO2
Space group Pa-3 (No. 205), 12 atoms in the conventional cell
Cell: a = 4.819 Å
Mg ×4 at 0.0000 0.5000 0.5000
O ×8 at 0.4109 0.0891 0.9109
Volume 28.0 Å³ per formula unit, formation energy -2.024 eV/atom